# Relaxed crystal structures (computed, machine-learned potential, ±3 kJ/mol per atom)

### Al2HfO5
Space group Cmcm (No. 63), 32 atoms in the conventional cell
Cell: a = 3.628 Å, b = 9.492 Å, c = 10.191 Å
Hf ×4 at 0.0000 0.1884 0.2500; neighbours 6 O at 1.98–2.24 Å
Al ×8 at 0.0000 0.1367 0.9526; neighbours 6 O at 1.81–2.22 Å
O ×8 at 0.0000 0.3100 0.0619; neighbours 3 Al at 1.89–1.99 Å, 1 Hf at 2.24 Å
O ×8 at 0.0000 0.0403 0.1126; neighbours 2 Al at 1.81–1.87 Å, 1 Hf at 1.98 Å
O ×4 at 0.5000 0.2782 0.2500; neighbours 2 Hf at 2.00 Å, 2 Al at 2.22 Å
Volume 87.7 Å³ per formula unit, formation energy -2718 kJ/mol

---

### MgAs2S2O4F12
Space group P2_1/c (No. 14), 84 atoms in the conventional cell
Cell: a = 9.900 Å, b = 10.391 Å, c = 15.282 Å, β = 128.24 °
Mg ×4 at 0.5128 0.2302 0.7462; neighbours 4 F at 1.97 Å, 2 O at 2.07–2.09 Å
As ×4 at 0.3104 0.5041 0.3075; neighbours 6 F at 1.69–1.79 Å
As ×4 at 0.7865 0.5336 0.2782; neighbours 6 F at 1.69–1.79 Å
S ×4 at 0.8291 0.7770 0.5282; neighbours 2 O at 1.42–1.45 Å
S ×4 at 0.2278 0.8183 0.4898; neighbours 2 O at 1.43–1.45 Å
O ×4 at 0.3452 0.2353 0.5737; neighbours 1 S at 1.45 Å, 1 Mg at 2.07 Å
O ×4 at 0.2516 0.5499 0.0223; neighbours 1 S at 1.43 Å
O ×4 at 0.3187 0.7745 0.0797; neighbours 1 S at 1.45 Å, 1 Mg at 2.09 Å
O ×4 at 0.9600 0.7911 0.5161; neighbours 1 S at 1.42 Å
F ×4 at 0.1690 0.4794 0.5957; neighbours 1 As at 1.70 Å
F ×4 at 0.1032 0.4940 0.1900; neighbours 1 As at 1.70 Å
F ×4 at 0.2587 0.6091 0.3673; neighbours 1 As at 1.69 Å
F ×4 at 0.6652 0.1369 0.2564; neighbours 1 As at 1.79 Å, 1 Mg at 1.98 Å
F ×4 at 0.5239 0.9834 0.9132; neighbours 1 As at 1.69 Å
F ×4 at 0.0564 0.5717 0.6870; neighbours 1 As at 1.70 Å
F ×4 at 0.6348 0.5956 0.7619; neighbours 1 As at 1.79 Å, 1 Mg at 1.97 Å
F ×4 at 0.3903 0.1338 0.2626; neighbours 1 As at 1.79 Å, 1 Mg at 1.98 Å
F ×4 at 0.2917 0.3708 0.3631; neighbours 1 As at 1.69 Å
F ×4 at 0.9124 0.6653 0.3173; neighbours 1 As at 1.69 Å
F ×4 at 0.7145 0.5443 0.1445; neighbours 1 As at 1.70 Å
F ×4 at 0.3585 0.9020 0.2671; neighbours 1 As at 1.78 Å, 1 Mg at 1.97 Å
Volume 308.7 Å³ per formula unit, formation energy -4443 kJ/mol

---

### CdGe4C8N2S10
Space group P1 (No. 1), 25 atoms in the conventional cell
Cell: a = 8.103 Å, b = 8.407 Å, c = 8.534 Å, α = 98.10 °, β = 112.39 °, γ = 99.00 °
Cd ×1 at 0.9545 0.5333 0.4992; neighbours 1 C at 2.21 Å, 2 S at 2.60–2.68 Å, 1 Ge at 2.71 Å
Ge ×1 at 0.2349 0.4966 0.7820; neighbours 3 S at 2.27–2.30 Å, 1 Cd at 2.71 Å
Ge ×1 at 0.6338 0.3309 0.8680; neighbours 4 S at 2.17–2.24 Å
Ge ×1 at 0.4329 0.3041 0.1424; neighbours 4 S at 2.15–2.29 Å
Ge ×1 at 0.6636 0.6808 0.1354; neighbours 4 S at 2.17–2.31 Å
C ×1 at 0.9623 0.9937 0.1839; neighbours 1 C at 1.32 Å, 1 N at 1.48 Å, 1 S at 1.72 Å
C ×1 at 0.1154 0.0682 0.1776; neighbours 1 C at 1.32 Å, 1 N at 1.50 Å, 1 S at 1.71 Å
C ×1 at 0.8986 0.9078 0.8351; neighbours 1 C at 1.34 Å, 1 N at 1.48 Å, 1 S at 1.66 Å
C ×1 at 0.8331 0.0441 0.8393; neighbours 1 C at 1.34 Å, 1 N at 1.49 Å, 1 S at 1.72 Å
C ×1 at 0.2891 0.0068 0.6615; neighbours 1 N at 1.19 Å
C ×1 at 0.2273 0.6584 0.3952; neighbours 2 C at 1.28–1.35 Å
C ×1 at 0.1223 0.5147 0.3481; neighbours 1 C at 1.28 Å, 1 Cd at 2.21 Å
C ×1 at 0.3605 0.7990 0.4643; neighbours 1 C at 1.35 Å, 1 N at 1.35 Å
S ×1 at 0.4151 0.7416 0.9682; neighbours 2 Ge at 2.17–2.30 Å
S ×1 at 0.6019 0.1730 0.0458; neighbours 2 Ge at 2.20 Å
S ×1 at 0.1793 0.3413 0.9615; neighbours 2 Ge at 2.15–2.27 Å
S ×1 at 0.8374 0.5647 0.0333; neighbours 2 Ge at 2.20–2.24 Å
S ×1 at 0.9774 0.7513 0.7728; neighbours 1 C at 1.66 Å, 1 Cd at 2.68 Å
S ×1 at 0.7649 0.1914 0.7234; neighbours 1 C at 1.72 Å, 1 Ge at 2.24 Å
S ×1 at 0.3500 0.1200 0.2812; neighbours 1 C at 1.71 Å, 1 Ge at 2.25 Å
S ×1 at 0.8526 0.9250 0.3075; neighbours 1 C at 1.72 Å, 1 Ge at 2.27 Å
S ×1 at 0.4094 0.3881 0.6610; neighbours 2 Ge at 2.17–2.27 Å
S ×1 at 0.6136 0.5444 0.3358; neighbours 2 Ge at 2.29–2.31 Å, 1 Cd at 2.60 Å
N ×1 at 0.9485 0.0112 0.0090; neighbours 4 C at 1.48–1.50 Å
N ×1 at 0.3216 0.9099 0.5685; neighbours 2 C at 1.19–1.35 Å
Volume 517.9 Å³ per formula unit, formation energy 1317 kJ/mol